Crystal structures (calculated, machine-learned potential, ±1.2 kcal/mol per atom)

### Na2HgAlF6
Space group Fm-3m (No. 225), 40 atoms in the conventional cell
Cell: a = 8.458 Å
Na ×8 at 0.2500 0.2500 0.7500
Al ×4 at 0.5000 0.0000 0.5000
Hg ×4 at 0.0000 0.5000 0.0000
F ×24 at 0.7125 0.5000 0.0000
Volume 151.2 Å³ per formula unit, formation energy -624 kcal/mol

---

### SmMn6Sn6
Space group Immm (No. 71), 78 atoms in the conventional cell
Cell: a = 5.512 Å, b = 9.011 Å, c = 28.552 Å
Sm ×4 at 0.0000 0.5000 0.1692
Sm ×2 at 0.5000 0.5000 0.0000
Mn ×4 at 0.0000 0.7470 0.0000
Mn ×8 at 0.2500 0.7500 0.2500
Mn ×8 at 0.0000 0.7514 0.3333
Mn ×16 at 0.2502 0.7478 0.0833
Sn ×4 at 0.0000 0.5000 0.0563
Sn ×4 at 0.0000 0.0000 0.0553
Sn ×4 at 0.5000 0.5000 0.1121
Sn ×4 at 0.5000 0.0000 0.1099
Sn ×4 at 0.5000 0.5000 0.2238
Sn ×4 at 0.5000 0.0000 0.2195
Sn ×4 at 0.5000 0.8375 0.0000
Sn ×8 at 0.0000 0.8380 0.1661
Volume 236.4 Å³ per formula unit, formation energy -74 kcal/mol

---

### Na30Zn4Ta20Si33S3O144
Space group P1 (No. 1), 234 atoms in the conventional cell
Cell: a = 8.903 Å, b = 15.383 Å, c = 22.087 Å, α = 90.23 °, β = 90.19 °, γ = 90.01 °
Na: neighbours 5 to 8 O at 2.20–3.05 Å
Ta: neighbours 6 O at 1.84–2.30 Å
Zn: neighbours 4 to 6 O at 1.94–2.26 Å
Si: neighbours 4 O at 1.56–1.69 Å
S: neighbours 4 O at 1.43–1.51 Å
O: neighbours 0 to 1 S at 1.43–1.51 Å, 0 to 1 Ta at 1.84–2.30 Å, 0 to 3 Na at 2.20–3.05 Å, 0 to 1 Si at 1.56–1.69 Å, 0 to 1 Zn at 1.94–2.26 Å
Volume 3025.0 Å³ per formula unit, formation energy -15307 kcal/mol

---

### PtRe2C12O12
Space group P-1 (No. 2), 27 atoms in the conventional cell
Cell: a = 6.308 Å, b = 7.054 Å, c = 9.984 Å, α = 71.72 °, β = 86.28 °, γ = 87.93 °
Re ×2 at 0.7862 0.8879 0.2709
Pt ×1 at 0.0000 0.0000 0.0000
C ×2 at 0.3233 0.3355 0.7882
C ×2 at 0.9136 0.1225 0.3050
C ×2 at 0.8914 0.2636 0.9629
C ×2 at 0.4550 0.9355 0.8187
C ×2 at 0.9552 0.2745 0.6579
C ×2 at 0.3677 0.1945 0.5464
O ×2 at 0.0143 0.7444 0.6735
O ×2 at 0.4617 0.2408 0.4391
O ×2 at 0.1751 0.5773 0.0615
O ×2 at 0.3850 0.4612 0.8233
O ×2 at 0.1941 0.6349 0.3832
O ×2 at 0.5928 0.8343 0.8685
Volume 420.9 Å³ per formula unit, formation energy -459 kcal/mol

---

### MgMn4O7F
Space group P1 (No. 1), 13 atoms in the conventional cell
Cell: a = 4.923 Å, b = 5.156 Å, c = 6.033 Å, α = 90.77 °, β = 90.17 °, γ = 109.74 °
Mg ×1 at 0.7329 0.5034 0.9090
Mn ×1 at 0.3991 0.9029 0.1461
Mn ×1 at 0.7555 0.0084 0.6451
Mn ×1 at 0.2288 0.5084 0.6428
Mn ×1 at 0.7235 0.4911 0.4031
O ×1 at 0.9907 0.2735 0.8447
O ×1 at 0.5243 0.3036 0.1690
O ×1 at 0.4915 0.3009 0.6256
O ×1 at 0.9661 0.2778 0.4315
O ×1 at 0.9790 0.7143 0.6326
O ×1 at 0.5104 0.7429 0.4282
O ×1 at 0.4988 0.7575 0.8532
F ×1 at 0.9619 0.7290 0.1619
Volume 144.1 Å³ per formula unit, formation energy -655 kcal/mol

---

### RbLuO2
Space group R-3m (No. 166), 12 atoms in the conventional cell
Cell: a = 3.395 Å, c = 19.353 Å
Rb ×3 at 0.3333 0.6667 0.6667
Lu ×3 at 0.6667 0.3333 0.8333
O ×6 at 0.3333 0.6667 0.8916
Volume 64.4 Å³ per formula unit, formation energy -281 kcal/mol

---

### Ba2Ni3Fe8Sb2O22
Space group P-3m1 (No. 164), 37 atoms in the conventional cell
Cell: a = 5.887 Å, c = 14.152 Å
Ba ×2 at 0.6667 0.3333 0.0747
Fe ×6 at 0.8327 0.6653 0.3278
Fe ×2 at 0.6667 0.3333 0.5447
Ni ×2 at 0.0000 0.0000 0.1227
Ni ×1 at 0.0000 0.0000 0.5000
Sb ×2 at 0.6667 0.3333 0.8240
O ×6 at 0.8415 0.6830 0.5870
O ×6 at 0.8187 0.6373 0.9078
O ×2 at 0.0000 0.0000 0.2606
O ×2 at 0.6667 0.3333 0.4084
O ×6 at 0.5005 0.0010 0.2543
Volume 424.7 Å³ per formula unit, formation energy -1561 kcal/mol

---

### MgMnPO5
Space group Cc (No. 9), 32 atoms in the conventional cell
Cell: a = 6.714 Å, b = 8.263 Å, c = 6.765 Å, β = 113.77 °
Mg ×4 at 0.4339 0.6822 0.7104
Mn ×4 at 0.4971 0.9910 0.5077
P ×4 at 0.0140 0.8543 0.7655
O ×4 at 0.9516 0.7618 0.9269
O ×4 at 0.1070 0.7354 0.6502
O ×4 at 0.6714 0.5055 0.3787
O ×4 at 0.8209 0.0499 0.1017
O ×4 at 0.0033 0.5879 0.2653
Volume 85.9 Å³ per formula unit, formation energy -479 kcal/mol